## Crystal structure (computed, ±0.7 kcal/mol per atom)

### SrCaI4
Space group P2_1/c (No. 14), 24 atoms in the conventional cell
Cell: a = 7.972 Å, b = 7.815 Å, c = 16.754 Å, β = 106.16 °
Sr ×4 at 0.7779 0.0510 0.3417; neighbours 7 I at 3.33–3.44 Å
Ca ×4 at 0.6995 0.3354 0.0949; neighbours 5 I at 3.00–3.09 Å
I ×4 at 0.4530 0.1751 0.1799; neighbours 1 Ca at 3.00 Å, 2 Sr at 3.33–3.43 Å
I ×4 at 0.5490 0.7006 0.0827; neighbours 2 Ca at 3.08 Å, 1 Sr at 3.41 Å
I ×4 at 0.9626 0.3900 0.2663; neighbours 1 Ca at 3.08 Å, 2 Sr at 3.35–3.44 Å
I ×4 at 0.9924 0.2542 0.0183; neighbours 1 Ca at 3.03 Å, 2 Sr at 3.34–3.44 Å
Volume 250.6 Å³ per formula unit, formation energy -250 kcal/mol